Crystal structure (calculated, ±1.2 kcal/mol per atom)

GdPt3
Space group Pm-3m (No. 221), 4 atoms in the conventional cell
Cell: a = 4.085 Å
Gd ×1 at 0.0000 0.0000 0.0000
Pt ×3 at 0.0000 0.5000 0.5000
Volume 68.2 Å³ per formula unit, formation energy -87 kcal/mol
Same arrangement of atoms: TmGa3, ErTl3, TbAl3, DyIr3

---

Crystal structures (±0.05 eV per atom)

GdPtSb
Space group F-43m (No. 216), 12 atoms in the conventional cell
Cell: a = 6.563 Å
Gd ×4; neighbours 4 Pt at 2.84 Å, 6 Sb at 3.28 Å, 12 Gd at 4.64 Å
Sb ×4; neighbours 4 Pt at 2.84 Å, 6 Gd at 3.28 Å
Pt ×4; neighbours 4 Gd at 2.84 Å, 4 Sb at 2.84 Å
Volume 70.7 Å³ per formula unit, formation energy −3.79 eV per formula unit
Same arrangement of atoms: HoAuPb, LuNiSb, TmAuSn, ErPtSb

---

GdPt2Si2
Space group I4/mmm (No. 139), 10 atoms in the conventional cell
Cell: a = 4.129 Å, c = 9.912 Å
Gd ×2; neighbours 10 Si at 3.14–3.79 Å, 8 Pt at 3.23 Å, 4 Gd at 4.13 Å
Si ×4; neighbours 1 Si at 2.33 Å, 4 Pt at 2.45 Å, 5 Gd at 3.14–3.79 Å
Pt ×4; neighbours 4 Si at 2.45 Å, 4 Pt at 2.92 Å, 4 Gd at 3.23 Å
Volume 84.5 Å³ per formula unit, formation energy −5.13 eV per formula unit
Same arrangement of atoms: ErRh2Ge2, NpRu2Si2, DyNi2Ge2, NdNi2Si2

---

GdPtSi
Space group I4_1md (No. 109), 12 atoms in the conventional cell
Cell: a = 4.099 Å, c = 14.283 Å
Gd ×4; neighbours 6 Pt at 3.12–3.14 Å, 6 Si at 3.12–3.16 Å, 8 Gd at 4.10–4.12 Å
Si ×4; neighbours 3 Pt at 2.37 Å, 6 Gd at 3.12–3.16 Å
Pt ×4; neighbours 3 Si at 2.37 Å, 6 Gd at 3.12–3.14 Å
Volume 60.0 Å³ per formula unit, formation energy −3.45 eV per formula unit
Same arrangement of atoms: LaAlSi, NdPtSi, PrGaSi, SmPtSi

---

GdPt2Si2
Space group P4/nmm (No. 129), 10 atoms in the conventional cell
Cell: a = 4.158 Å, c = 9.823 Å
Gd ×2; neighbours 9 Si at 3.17–3.82 Å, 9 Pt at 3.18–3.63 Å, 4 Gd at 4.16 Å
Si ×2; neighbours 5 Pt at 2.38–2.47 Å, 5 Gd at 3.17–3.82 Å
Si ×2; neighbours 4 Pt at 2.41 Å, 4 Gd at 3.19 Å
Pt ×2; neighbours 5 Si at 2.38–2.41 Å, 5 Gd at 3.18–3.63 Å
Pt ×2; neighbours 4 Si at 2.47 Å, 4 Pt at 2.94 Å, 4 Gd at 3.25 Å
Volume 84.9 Å³ per formula unit, formation energy −5.47 eV per formula unit
Same arrangement of atoms: CeIr2Ge2, SmIr2Ge2, NdRh2P2, ThIr2Ge2

---

GdPt2Si2
Space group I4/mmm (No. 139), 10 atoms in the conventional cell
Cell: a = 4.222 Å, c = 9.789 Å
Gd ×2; neighbours 8 Si at 3.23 Å, 10 Pt at 3.27–3.57 Å, 4 Gd at 4.22 Å
Si ×4; neighbours 4 Pt at 2.39 Å, 4 Gd at 3.23 Å
Pt ×4; neighbours 4 Si at 2.39 Å, 1 Pt at 2.65 Å, 5 Gd at 3.27–3.57 Å
Volume 87.3 Å³ per formula unit, formation energy −4.96 eV per formula unit
Same arrangement of atoms: BaZn2Ge2

---

GdPt2Sn
Space group P6_3/mmc (No. 194), 8 atoms in the conventional cell
Cell: a = 4.507 Å, c = 9.043 Å
Gd ×2; neighbours 8 Pt at 2.99–3.05 Å, 6 Sn at 3.45 Å, 6 Gd at 4.51 Å
Sn ×2; neighbours 6 Pt at 2.72 Å, 6 Gd at 3.45 Å
Pt ×4; neighbours 3 Sn at 2.72 Å, 4 Pt at 2.94–3.04 Å, 4 Gd at 2.99–3.05 Å
Volume 79.6 Å³ per formula unit, formation energy −4.13 eV per formula unit
Same arrangement of atoms: TbPt2Sn, HfNi2Sb, LaPd2In, ErPt2Sn

---

RbGdSe2
Space group R-3m (No. 166), 12 atoms in the conventional cell
Cell: a = 4.223 Å, c = 23.603 Å
Rb ×3; neighbours 6 Se at 3.39 Å
Gd ×3; neighbours 6 Se at 2.90 Å
Se ×6; neighbours 3 Gd at 2.90 Å, 3 Rb at 3.39 Å
Volume 121.5 Å³ per formula unit, formation energy −7.97 eV per formula unit
Same arrangement of atoms: RbYbS2, RbNdS2, RbEuS2, RbCeSe2

---

GdRe2
Space group P6_3/mmc (No. 194), 12 atoms in the conventional cell
Cell: a = 5.416 Å, c = 8.827 Å
Gd ×4; neighbours 12 Re at 3.15–3.17 Å, 4 Gd at 3.31 Å
Re ×2; neighbours 6 Re at 2.72 Å, 6 Gd at 3.17 Å
Re ×6; neighbours 6 Re at 2.65–2.77 Å, 6 Gd at 3.15–3.17 Å
Volume 56.1 Å³ per formula unit, formation energy −0.35 eV per formula unit
Same arrangement of atoms: YbOs2, ZrMn2, YCu2, NdRu2